# Relaxed crystal structures (calculated, ±3 kJ/mol per atom)

Li6PS5Cl
Space group F-43m (No. 216), 52 atoms in the conventional cell
Cell: a = 10.132 Å
Li ×24 at 0.2500 0.0232 0.7500; neighbours 3 S at 2.30–2.38 Å
P ×4 at 0.5000 0.5000 0.5000; neighbours 4 S at 2.04 Å
S ×16 at 0.6161 0.3839 0.6161; neighbours 1 P at 2.04 Å, 3 Li at 2.38 Å
S ×4 at 0.2500 0.2500 0.7500; neighbours 6 Li at 2.30 Å
Cl ×4 at 0.5000 0.0000 0.5000
Volume 260.0 Å³ per formula unit, formation energy -1587 kJ/mol
Same arrangement of atoms: Li6PS5I

Li20Si3P3S23Cl
Space group Pm (No. 6), 50 atoms in the conventional cell
Cell: a = 8.699 Å, b = 8.702 Å, c = 12.500 Å, β = 90.34 °
Li ×2 at 0.2491 0.7404 0.3053; neighbours 3 S at 2.34–2.51 Å, 1 Cl at 2.37 Å
Li ×2 at 0.8379 0.2793 0.2586; neighbours 4 S at 2.35–2.54 Å
Li ×2 at 0.2288 0.3098 0.7733; neighbours 4 S at 2.35–2.57 Å
Li ×2 at 0.7577 0.6818 0.7495; neighbours 4 S at 2.35–2.60 Å
Li ×1 at 0.9827 0.0000 0.9403; neighbours 6 S at 2.52–2.76 Å
Li ×1 at 0.0059 0.0000 0.4413; neighbours 6 S at 2.58–2.71 Å
Li ×1 at 0.4867 0.5000 0.5824; neighbours 6 S at 2.52–2.70 Å
Li ×1 at 0.5122 0.5000 0.0598; neighbours 5 S at 2.52–2.73 Å, 1 Cl at 2.76 Å
Li ×2 at 0.2566 0.2405 0.0148; neighbours 4 S at 2.43–2.56 Å
Li ×2 at 0.7322 0.7593 0.0017; neighbours 4 S at 2.42–2.58 Å
Li ×2 at 0.2558 0.7410 0.5396; neighbours 4 S at 2.39–2.64 Å
Li ×2 at 0.7503 0.2517 0.5032; neighbours 4 S at 2.46–2.58 Å
Si ×1 at 0.4939 0.5000 0.8198; neighbours 4 S at 2.10–2.17 Å
Si ×1 at 0.5119 0.5000 0.3341; neighbours 3 S at 2.07–2.09 Å, 1 Cl at 2.24 Å
Si ×1 at 0.0011 0.5000 0.5106; neighbours 4 S at 2.10–2.12 Å
P ×1 at 0.9923 0.0000 0.6888; neighbours 4 S at 2.04 Å
P ×1 at 0.9977 0.0000 0.1865; neighbours 4 S at 2.02–2.07 Å
P ×1 at 0.4935 0.0000 0.0098; neighbours 4 S at 2.04 Å
S ×2 at 0.0132 0.2999 0.4148; neighbours 1 Si at 2.12 Å, 5 Li at 2.48–2.64 Å
S ×1 at 0.2977 0.0000 0.9190; neighbours 1 P at 2.04 Å, 3 Li at 2.44–2.76 Å
S ×1 at 0.6796 0.0000 0.9117; neighbours 1 P at 2.04 Å, 3 Li at 2.42–2.66 Å
S ×2 at 0.5003 0.8075 0.1041; neighbours 1 P at 2.05 Å, 3 Li at 2.43–2.73 Å
S ×1 at 0.1874 0.5000 0.6182; neighbours 1 Si at 2.10 Å, 5 Li at 2.39–2.64 Å
S ×1 at 0.7905 0.5000 0.5939; neighbours 1 Si at 2.11 Å, 5 Li at 2.46–2.65 Å
S ×2 at 0.9929 0.1992 0.0961; neighbours 1 P at 2.07 Å, 4 Li at 2.54–2.61 Å
S ×1 at 0.1921 0.0000 0.6032; neighbours 1 P at 2.05 Å, 3 Li at 2.45–2.58 Å
S ×1 at 0.8007 0.0000 0.5928; neighbours 1 P at 2.05 Å, 3 Li at 2.50–2.61 Å
S ×2 at 0.4847 0.7043 0.4194; neighbours 1 Si at 2.09 Å, 4 Li at 2.51–2.70 Å
S ×1 at 0.2923 0.5000 0.9210; neighbours 1 Si at 2.17 Å, 5 Li at 2.54–2.57 Å
S ×1 at 0.7059 0.5000 0.9106; neighbours 1 Si at 2.16 Å, 5 Li at 2.52–2.60 Å
S ×2 at 0.9880 0.8123 0.7870; neighbours 1 P at 2.04 Å, 3 Li at 2.35–2.52 Å
S ×1 at 0.8085 0.0000 0.2800; neighbours 1 P at 2.02 Å, 3 Li at 2.46–2.64 Å
S ×1 at 0.1974 0.0000 0.2709; neighbours 1 P at 2.03 Å, 3 Li at 2.34–2.71 Å
S ×2 at 0.4904 0.2982 0.7273; neighbours 1 Si at 2.10 Å, 3 Li at 2.35–2.52 Å
S ×1 at 0.6890 0.5000 0.2242; neighbours 1 Si at 2.07 Å, 3 Li at 2.35–2.56 Å
Cl ×1 at 0.3052 0.5000 0.2257; neighbours 1 Si at 2.24 Å, 3 Li at 2.37–2.76 Å
Volume 946.2 Å³ per formula unit, formation energy -5838 kJ/mol

Li20Si3P3S23Cl
Space group P1 (No. 1), 50 atoms in the conventional cell
Cell: a = 8.538 Å, b = 8.813 Å, c = 12.533 Å, α = 89.83 °, β = 89.58 °, γ = 89.99 °
Li ×1 at 0.3276 0.7202 0.7420; neighbours 3 S at 2.35–2.50 Å, 1 Cl at 2.53 Å
Li ×1 at 0.8327 0.2171 0.7404; neighbours 4 S at 2.35–2.55 Å
Li ×1 at 0.1887 0.1449 0.2317; neighbours 4 S at 2.36–2.51 Å
Li ×1 at 0.7909 0.8520 0.2366; neighbours 4 S at 2.36–2.49 Å
Li ×1 at 0.3467 0.2912 0.7371; neighbours 3 S at 2.34–2.46 Å, 1 Cl at 2.59 Å
Li ×1 at 0.8104 0.7726 0.7365; neighbours 4 S at 2.36–2.63 Å
Li ×1 at 0.2890 0.6496 0.2456; neighbours 4 S at 2.35–2.49 Å
Li ×1 at 0.6901 0.3516 0.2470; neighbours 4 S at 2.36–2.49 Å
Li ×1 at 0.9915 0.5002 0.0601; neighbours 6 S at 2.48–2.71 Å
Li ×1 at 0.9901 0.4998 0.5438; neighbours 6 S at 2.51–2.77 Å
Li ×1 at 0.4849 0.9991 0.4182; neighbours 6 S at 2.50–2.73 Å
Li ×1 at 0.5063 0.0022 0.9408; neighbours 5 S at 2.43–2.77 Å, 1 Cl at 2.88 Å
Li ×1 at 0.2536 0.2489 0.9965; neighbours 4 S at 2.43–2.55 Å
Li ×1 at 0.7430 0.7527 0.9974; neighbours 4 S at 2.44–2.59 Å
Li ×1 at 0.2374 0.7462 0.4836; neighbours 4 S at 2.45–2.54 Å
Li ×1 at 0.7476 0.2548 0.4858; neighbours 4 S at 2.44–2.55 Å
Li ×1 at 0.2506 0.2436 0.4679; neighbours 4 S at 2.44–2.60 Å
Li ×1 at 0.7329 0.7510 0.4751; neighbours 4 S at 2.42–2.63 Å
Li ×1 at 0.2383 0.7460 0.0078; neighbours 4 S at 2.42–2.63 Å
Li ×1 at 0.7549 0.2569 0.0086; neighbours 4 S at 2.45–2.60 Å
Si ×1 at 0.4928 0.0005 0.1757; neighbours 4 S at 2.11–2.15 Å
Si ×1 at 0.5077 0.0009 0.6661; neighbours 3 S at 2.08 Å, 1 Cl at 2.19 Å
Si ×1 at 0.9906 0.5000 0.3022; neighbours 4 S at 2.12–2.14 Å
P ×1 at 0.9979 0.4992 0.8039; neighbours 4 S at 2.02–2.06 Å
P ×1 at 0.9884 0.9985 0.4923; neighbours 4 S at 2.03 Å
P ×1 at 0.4920 0.5011 0.9869; neighbours 4 S at 2.03–2.04 Å
S ×1 at 0.0008 0.1906 0.5820; neighbours 1 P at 2.04 Å, 4 Li at 2.45–2.77 Å
S ×1 at 0.9893 0.8068 0.5836; neighbours 1 P at 2.04 Å, 4 Li at 2.46–2.75 Å
S ×1 at 0.2974 0.4933 0.0804; neighbours 1 P at 2.03 Å, 4 Li at 2.43–2.63 Å
S ×1 at 0.6841 0.5084 0.0812; neighbours 1 P at 2.03 Å, 4 Li at 2.44–2.64 Å
S ×1 at 0.4959 0.6944 0.8967; neighbours 1 P at 2.04 Å, 4 Li at 2.43–2.77 Å
S ×1 at 0.5045 0.3084 0.8969; neighbours 1 P at 2.04 Å, 4 Li at 2.43–2.75 Å
S ×1 at 0.1804 0.9887 0.3958; neighbours 1 P at 2.03 Å, 4 Li at 2.45–2.62 Å
S ×1 at 0.7933 0.0069 0.4008; neighbours 1 P at 2.03 Å, 4 Li at 2.46–2.64 Å
S ×1 at 0.0026 0.3047 0.8954; neighbours 1 P at 2.06 Å, 4 Li at 2.55–2.69 Å
S ×1 at 0.9987 0.6955 0.8923; neighbours 1 P at 2.06 Å, 4 Li at 2.55–2.71 Å
S ×1 at 0.1960 0.4979 0.3995; neighbours 1 Si at 2.14 Å, 4 Li at 2.44–2.51 Å
S ×1 at 0.7849 0.5019 0.4013; neighbours 1 Si at 2.14 Å, 4 Li at 2.42–2.51 Å
S ×1 at 0.4892 0.7961 0.5835; neighbours 1 Si at 2.09 Å, 4 Li at 2.50–2.73 Å
S ×1 at 0.4923 0.2030 0.5792; neighbours 1 Si at 2.09 Å, 4 Li at 2.46–2.71 Å
S ×1 at 0.2903 0.9986 0.0742; neighbours 1 Si at 2.15 Å, 4 Li at 2.42–2.51 Å
S ×1 at 0.7030 0.0034 0.0802; neighbours 1 Si at 2.15 Å, 4 Li at 2.43–2.49 Å
S ×1 at 0.0085 0.6940 0.2030; neighbours 1 Si at 2.12 Å, 3 Li at 2.36–2.49 Å
S ×1 at 0.9716 0.3059 0.2042; neighbours 1 Si at 2.12 Å, 3 Li at 2.36–2.49 Å
S ×1 at 0.8017 0.4952 0.7144; neighbours 1 P at 2.02 Å, 3 Li at 2.46–2.67 Å
S ×1 at 0.1857 0.5001 0.7016; neighbours 1 P at 2.05 Å, 3 Li at 2.34–2.60 Å
S ×1 at 0.4692 0.1945 0.2725; neighbours 1 Si at 2.11 Å, 3 Li at 2.36–2.51 Å
S ×1 at 0.5083 0.8060 0.2732; neighbours 1 Si at 2.11 Å, 3 Li at 2.35–2.50 Å
S ×1 at 0.6822 0.0008 0.7807; neighbours 1 Si at 2.08 Å, 3 Li at 2.35–2.50 Å
Cl ×1 at 0.2938 0.0042 0.7637; neighbours 1 Si at 2.19 Å, 3 Li at 2.53–2.88 Å
Volume 943.1 Å³ per formula unit, formation energy -5883 kJ/mol

Rb2LiPrCl6
Space group Fm-3m (No. 225), 40 atoms in the conventional cell
Cell: a = 10.404 Å
Rb ×8 at 0.2500 0.7500 0.7500; neighbours 12 Cl at 3.68 Å
Li ×4 at 0.5000 0.5000 0.0000; neighbours 6 Cl at 2.51 Å
Pr ×4 at 0.5000 0.5000 0.5000; neighbours 6 Cl at 2.69 Å
Cl ×24 at 0.2590 0.5000 0.0000; neighbours 1 Li at 2.51 Å, 1 Pr at 2.69 Å, 4 Rb at 3.68 Å
Volume 281.6 Å³ per formula unit, formation energy -2319 kJ/mol
Same arrangement of atoms: K2SmAuCl6, K2NaTlF6, Rb2KLaCl6, Ba2LaIrO6

Rb2LiRuCl6
Space group P-3m1 (No. 164), 10 atoms in the conventional cell
Cell: a = 6.892 Å, c = 5.922 Å
Rb ×2 at 0.3333 0.6667 0.2653; neighbours 12 Cl at 3.45–3.76 Å
Li ×1 at 0.0000 0.0000 0.0000; neighbours 6 Cl at 2.49 Å
Ru ×1 at 0.0000 0.0000 0.5000; neighbours 6 Cl at 2.37 Å
Cl ×6 at 0.8391 0.1609 0.2668; neighbours 1 Ru at 2.37 Å, 1 Li at 2.49 Å, 4 Rb at 3.45–3.76 Å
Volume 243.6 Å³ per formula unit, formation energy -1591 kJ/mol

Rb2LiSbCl6
Space group Fm-3m (No. 225), 40 atoms in the conventional cell
Cell: a = 10.244 Å
Rb ×8 at 0.2500 0.2500 0.7500; neighbours 12 Cl at 3.62 Å
Li ×4 at 0.0000 0.5000 0.0000; neighbours 6 Cl at 2.51 Å
Sb ×4 at 0.5000 0.0000 0.5000; neighbours 6 Cl at 2.61 Å
Cl ×24 at 0.7550 0.5000 0.0000; neighbours 1 Li at 2.51 Å, 1 Sb at 2.61 Å, 4 Rb at 3.62 Å
Volume 268.8 Å³ per formula unit, formation energy -1680 kJ/mol
Same arrangement of atoms: Cs2AgGaBr6, Cs2CuMoCl6, Ba2PuTaO6, Cs2TlYCl6

Rb2LiTaCl6
Space group Fm-3m (No. 225), 40 atoms in the conventional cell
Cell: a = 9.976 Å
Rb ×8 at 0.2500 0.7500 0.2500; neighbours 12 Cl at 3.53 Å
Li ×4 at 0.5000 0.0000 0.0000; neighbours 6 Cl at 2.52 Å
Ta ×4 at 0.0000 0.0000 0.0000; neighbours 6 Cl at 2.47 Å
Cl ×24 at 0.2474 0.5000 0.5000; neighbours 1 Ta at 2.47 Å, 1 Li at 2.52 Å, 4 Rb at 3.53 Å
Volume 248.2 Å³ per formula unit, formation energy -1801 kJ/mol
Same arrangement of atoms: K2CuSbI6, K2InAuI6, K2CuCeI6, Cs2AgGdCl6

Rb2LiTlCl6
Space group Fm-3m (No. 225), 40 atoms in the conventional cell
Cell: a = 10.120 Å
Rb ×8 at 0.2500 0.7500 0.7500; neighbours 12 Cl at 3.58 Å
Li ×4 at 0.0000 0.5000 0.5000; neighbours 6 Cl at 2.51 Å
Tl ×4 at 0.0000 0.0000 0.5000; neighbours 6 Cl at 2.55 Å
Cl ×24 at 0.7517 0.5000 0.5000; neighbours 1 Li at 2.51 Å, 1 Tl at 2.55 Å, 4 Rb at 3.58 Å
Volume 259.1 Å³ per formula unit, formation energy -1645 kJ/mol
Same arrangement of atoms: K2InBiF6, CeEu2CrO6, Sr2AlTaO6, Rb2NaMoCl6

* * *

# Solid-state reactions, energies at 0 K

2 LiCl + Na2O = Li2O + 2 NaCl   -2.00 ± 0.12 eV
4 Ag3N + 3 HfBr4 = 12 AgBr + Hf3N4   -15.20 ± 1.1 eV
MgBr2 + SrTe = MgTe + SrBr2   -0.16 ± 0.15 eV
2 Na3N + Sc2O3 = 3 Na2O + 2 ScN   -3.13 ± 0.4 eV
3 CaS + La2Se3 = 3 CaSe + La2S3   -0.05 ± 0.3 eV
4 RbI + ZrCl4 = 4 RbCl + ZrI4   0.83 ± 0.09 eV
2 YBr3 + Gd2O3 = Y2O3 + 2 GdBr3   -0.40 ± 0.2 eV
Ga2S3 + Y2Se3 = Ga2Se3 + Y2S3   -0.58 ± 0.3 eV

* * *

2 LiCl + SrTe -> Li2Te + SrCl2
Formation energies (eV): LiCl -4.25; SrTe -4.04; Li2Te -3.60; SrCl2 -8.68.
ΔE = 1×(-3.60) + 1×(-8.68) − 2×(-4.25) − 1×(-4.04) = 0.26 ± 0.18 eV

LaBr3 + LuCl3 -> LaCl3 + LuBr3
Formation energies (eV): LaBr3 -9.17; LuCl3 -9.88; LaCl3 -11.15; LuBr3 -7.96.
ΔE = 1×(-11.15) + 1×(-7.96) − 1×(-9.17) − 1×(-9.88) = -0.06 ± 0.06 eV

3 CdCl2 + Gd2S3 -> 3 CdS + 2 GdCl3
Formation energies (eV): CdCl2 -4.09; Gd2S3 -11.97; CdS -1.60; GdCl3 -10.53.
ΔE = 3×(-1.60) + 2×(-10.53) − 3×(-4.09) − 1×(-11.97) = -1.62 ± 0.3 eV

SrO + ZnBr2 -> SrBr2 + ZnO
Formation energies (eV): SrO -6.15; ZnBr2 -3.32; SrBr2 -7.36; ZnO -3.65.
ΔE = 1×(-7.36) + 1×(-3.65) − 1×(-6.15) − 1×(-3.32) = -1.54 ± 0.08 eV

3 CdBr2 + 2 LuI3 -> 3 CdI2 + 2 LuBr3
Formation energies (eV): CdBr2 -3.164; LuI3 -5.780; CdI2 -2.130; LuBr3 -7.962.
ΔE = 3×(-2.130) + 2×(-7.962) − 3×(-3.164) − 2×(-5.780) ≈ -1.26 ± 0.12 eV

6 LiF + Mg3N2 -> 2 Li3N + 3 MgF2
Formation energies (eV): LiF -6.424; Mg3N2 -4.535; Li3N -1.739; MgF2 -11.684.
ΔE = 2×(-1.739) + 3×(-11.684) − 6×(-6.424) − 1×(-4.535) ≈ 4.55 ± 0.6 eV

3 MgBr2 + 2 GdCl3 -> 3 MgCl2 + 2 GdBr3
Formation energies (eV): MgBr2 -5.306; GdCl3 -10.527; MgCl2 -6.670; GdBr3 -8.402.
ΔE = 3×(-6.670) + 2×(-8.402) − 3×(-5.306) − 2×(-10.527) ≈ 0.16 ± 0.12 eV

MgI2 + BaS -> MgS + BaI2
Formation energies (eV): MgI2 -3.808; BaS -4.907; MgS -3.491; BaI2 -6.325.
ΔE = 1×(-3.491) + 1×(-6.325) − 1×(-3.808) − 1×(-4.907) ≈ -1.10 ± 0.11 eV

3 BeF2 + 2 GaBr3 -> 3 BeBr2 + 2 GaF3
Formation energies (eV): BeF2 -10.728; GaBr3 -3.870; BeBr2 -3.672; GaF3 -11.765.
ΔE = 3×(-3.672) + 2×(-11.765) − 3×(-10.728) − 2×(-3.870) ≈ 5.38 ± 0.12 eV

3 K2Se + 2 YCl3 -> 6 KCl + Y2Se3
Formation energies (eV): K2Se -3.8415; YCl3 -10.5498; KCl -4.5281; Y2Se3 -10.9827.
ΔE = 6×(-4.5281) + 1×(-10.9827) − 3×(-3.8415) − 2×(-10.5498) ≈ -5.53 ± 0.5 eV